# Crystal structure (computed, ±3 kJ/mol per atom)

### TlSe2O6
Space group P2_1 (No. 4), 36 atoms in the conventional cell
Cell: a = 5.292 Å, b = 14.740 Å, c = 7.124 Å, β = 91.01 °
Tl ×2 at 0.7961 0.6942 0.1609; neighbours 7 O at 2.79–3.03 Å
Tl ×2 at 0.2508 0.3195 0.3209; neighbours 7 O at 2.19–2.63 Å
Se ×2 at 0.3530 0.5643 0.3918; neighbours 4 O at 1.61–1.74 Å
Se ×2 at 0.8308 0.4212 0.0308; neighbours 4 O at 1.60–1.74 Å
Se ×2 at 0.7357 0.1491 0.2128; neighbours 3 O at 1.65–1.84 Å
Se ×2 at 0.2610 0.8731 0.3917; neighbours 3 O at 1.66–1.87 Å
O ×2 at 0.8033 0.5197 0.9375; neighbours 1 Se at 1.60 Å, 1 Tl at 3.03 Å
O ×2 at 0.2413 0.4649 0.4518; neighbours 1 Se at 1.64 Å, 1 Tl at 2.34 Å
O ×2 at 0.3521 0.0762 0.5546; neighbours 1 Se at 1.61 Å, 1 Tl at 2.79 Å
O ×2 at 0.8681 0.8936 0.9353; neighbours 1 Se at 1.66 Å, 1 Tl at 2.21 Å
O ×2 at 0.3336 0.9007 0.7846; neighbours 1 Se at 1.62 Å, 1 Tl at 2.63 Å
O ×2 at 0.7334 0.0987 0.8142; neighbours 1 Se at 1.61 Å, 1 Tl at 2.86 Å
O ×2 at 0.4604 0.2035 0.2016; neighbours 1 Se at 1.66 Å, 2 Tl at 2.22–2.90 Å
O ×2 at 0.0006 0.8142 0.4297; neighbours 1 Se at 1.66 Å, 2 Tl at 2.24–2.81 Å
O ×2 at 0.1873 0.6379 0.5361; neighbours 2 Se at 1.74–1.84 Å
O ×2 at 0.7195 0.3443 0.8636; neighbours 2 Se at 1.74–1.87 Å
O ×2 at 0.4868 0.7980 0.4428; neighbours 1 Se at 1.66 Å, 2 Tl at 2.19–3.03 Å
O ×2 at 0.9539 0.2270 0.1776; neighbours 1 Se at 1.65 Å, 2 Tl at 2.30–2.81 Å
Volume 138.9 Å³ per formula unit, formation energy −680 kJ/mol